## Relaxed crystal structures (calculated, from a machine-learned potential, ±1.2 kcal/mol per atom)

### Dy5Ru19P12
Space group P-62m (No. 189), 36 atoms in the conventional cell
Cell: a = 12.426 Å, c = 3.935 Å
Dy ×2; neighbours 6 P at 2.95 Å, 12 Ru at 3.11–3.65 Å, 2 Dy at 3.93 Å
Dy ×3; neighbours 8 P at 3.02–3.73 Å, 10 Ru at 3.02–3.32 Å, 4 Dy at 3.93–3.97 Å
P ×3; neighbours 7 Ru at 2.27–2.49 Å, 2 Dy at 3.05 Å
P ×6; neighbours 7 Ru at 2.28–2.77 Å, 3 Dy at 2.95–3.73 Å
P ×3; neighbours 5 Ru at 2.29–2.35 Å, 4 Dy at 3.02 Å
Ru ×6; neighbours 4 P at 2.35–2.38 Å, 5 Ru at 2.78–2.80 Å, 3 Dy at 3.10 Å
Ru ×6; neighbours 4 P at 2.28–2.49 Å, 5 Ru at 2.70–2.86 Å, 3 Dy at 3.11–3.32 Å
Ru ×1; neighbours 3 P at 2.29 Å, 6 Dy at 3.02 Å
Ru ×3; neighbours 4 P at 2.29–2.32 Å, 6 Ru at 2.80 Å, 2 Dy at 3.09 Å
Ru ×3; neighbours 5 P at 2.27–2.77 Å, 8 Ru at 2.80–2.86 Å, 2 Dy at 3.65 Å
Volume 526.1 Å³ per formula unit, formation energy -722 kcal/mol

---

### DyPS
Space group Pnma (No. 62), 24 atoms in the conventional cell
Cell: a = 5.328 Å, b = 5.289 Å, c = 16.508 Å
Dy ×4; neighbours 5 S at 2.75–2.87 Å, 4 P at 3.05–3.07 Å
Dy ×4; neighbours 5 S at 2.72–2.81 Å, 4 P at 2.88–3.06 Å
P ×8; neighbours 2 P at 2.25–2.27 Å, 4 Dy at 2.88–3.07 Å
S ×4; neighbours 5 Dy at 2.74–2.87 Å
S ×4; neighbours 5 Dy at 2.72–2.81 Å
Volume 58.1 Å³ per formula unit, formation energy -126 kcal/mol